## Crystal structure (computed, ±3 kJ/mol per atom)

ZnFePO5
Space group P1 (No. 1), 16 atoms in the conventional cell
Cell: a = 5.414 Å, b = 5.425 Å, c = 7.008 Å, α = 108.06 °, β = 108.08 °, γ = 95.43 °
Zn ×1; neighbours 4 O at 1.86–2.17 Å
Zn ×1; neighbours 4 O at 1.86–2.23 Å
Fe ×1; neighbours 6 O at 1.87–2.11 Å
Fe ×1; neighbours 6 O at 1.87–2.11 Å
P ×1; neighbours 4 O at 1.53–1.55 Å
P ×1; neighbours 4 O at 1.52–1.55 Å
O ×1; neighbours 1 P at 1.53 Å, 1 Fe at 2.05 Å
O ×1; neighbours 1 P at 1.53 Å, 1 Fe at 2.11 Å, 1 Zn at 2.23 Å
O ×1; neighbours 1 P at 1.53 Å, 1 Fe at 2.11 Å, 1 Zn at 2.17 Å
O ×1; neighbours 1 P at 1.52 Å, 1 Fe at 2.05 Å
O ×1; neighbours 1 P at 1.55 Å, 1 Zn at 2.01 Å, 1 Fe at 2.07 Å
O ×1; neighbours 1 P at 1.55 Å, 1 Zn at 2.03 Å, 1 Fe at 2.06 Å
O ×1; neighbours 1 P at 1.55 Å, 1 Zn at 2.02 Å, 1 Fe at 2.07 Å
O ×1; neighbours 1 P at 1.55 Å, 1 Zn at 2.01 Å, 1 Fe at 2.06 Å
O ×1; neighbours 1 Zn at 1.86 Å, 2 Fe at 1.87 Å
O ×1; neighbours 1 Zn at 1.86 Å, 2 Fe at 1.87 Å
Volume 90.9 Å³ per formula unit, formation energy -1637 kJ/mol